Relaxed crystal structures (calculated, from a machine-learned potential, ±0.03 eV per atom)

### Na5In4P5SO24
Space group P1 (No. 1), 117 atoms in the conventional cell
Cell: a = 8.902 Å, b = 8.912 Å, c = 22.008 Å, α = 89.88 °, β = 89.96 °, γ = 60.06 °
Na: neighbours 6 to 8 O at 2.28–3.04 Å
In: neighbours 6 O at 2.03–2.28 Å
P: neighbours 4 O at 1.51–1.55 Å
S: neighbours 4 O at 1.45–1.48 Å
O: neighbours 0 to 1 S at 1.45–1.48 Å, 1 In at 2.03–2.28 Å, 0 to 1 P at 1.51–1.55 Å, 0 to 3 Na at 2.28–3.04 Å
Volume 504.4 Å³ per formula unit, formation energy -91.30 eV per formula unit

---

### NaIn2PS2O12
Space group Cc (No. 9), 216 atoms in the conventional cell
Cell: a = 14.876 Å, b = 8.599 Å, c = 22.766 Å, β = 90.11 °
Na ×4; neighbours 6 O at 2.37–2.85 Å
Na ×4; neighbours 6 O at 2.37–3.02 Å
Na ×4; neighbours 6 O at 2.34–2.81 Å
In ×4; neighbours 6 O at 2.03–2.20 Å
In ×4; neighbours 6 O at 2.03–2.19 Å
In ×4; neighbours 6 O at 2.02–2.20 Å
In ×4; neighbours 6 O at 2.04–2.21 Å
In ×4; neighbours 6 O at 2.05–2.19 Å
In ×4; neighbours 6 O at 2.02–2.17 Å
P ×4; neighbours 4 O at 1.51–1.54 Å
P ×4; neighbours 4 O at 1.52–1.54 Å
P ×4; neighbours 4 O at 1.51–1.54 Å
S ×4; neighbours 4 O at 1.46 Å
S ×4; neighbours 4 O at 1.46–1.47 Å
S ×4; neighbours 4 O at 1.46–1.48 Å
S ×4; neighbours 4 O at 1.46–1.48 Å
S ×4; neighbours 4 O at 1.46–1.48 Å
S ×4; neighbours 4 O at 1.46–1.48 Å
O ×4; neighbours 1 P at 1.51 Å, 1 In at 2.03 Å
O ×4; neighbours 1 S at 1.47 Å, 1 In at 2.14 Å
O ×4; neighbours 1 S at 1.46 Å, 1 In at 2.14 Å
O ×4; neighbours 1 P at 1.52 Å, 1 In at 2.03 Å
O ×4; neighbours 1 S at 1.47 Å, 1 In at 2.14 Å
O ×4; neighbours 1 S at 1.47 Å, 1 In at 2.15 Å
O ×4; neighbours 1 S at 1.47 Å, 1 In at 2.15 Å
O ×4; neighbours 1 S at 1.47 Å, 1 In at 2.15 Å
O ×4; neighbours 1 P at 1.52 Å, 1 In at 2.02 Å
O ×4; neighbours 1 S at 1.46 Å, 1 In at 2.14 Å
O ×4; neighbours 1 P at 1.54 Å, 1 In at 2.04 Å, 1 Na at 2.85 Å
O ×4; neighbours 1 S at 1.46 Å, 1 In at 2.14 Å
O ×4; neighbours 1 S at 1.46 Å, 1 In at 2.15 Å
O ×4; neighbours 1 S at 1.47 Å, 1 In at 2.11 Å
O ×4; neighbours 1 P at 1.53 Å, 1 In at 2.05 Å, 1 Na at 2.66 Å
O ×4; neighbours 1 S at 1.46 Å, 1 In at 2.12 Å
O ×4; neighbours 1 P at 1.51 Å, 1 In at 2.02 Å
O ×4; neighbours 1 S at 1.46 Å, 1 In at 2.14 Å
O ×4; neighbours 1 S at 1.48 Å, 1 In at 2.20 Å, 1 Na at 2.45 Å
O ×4; neighbours 1 P at 1.54 Å, 1 In at 2.06 Å, 1 Na at 2.37 Å
O ×4; neighbours 1 S at 1.46 Å, 1 In at 2.16 Å
O ×4; neighbours 1 S at 1.48 Å, 1 In at 2.19 Å, 1 Na at 2.50 Å
O ×4; neighbours 1 S at 1.46 Å, 1 In at 2.17 Å
O ×4; neighbours 1 P at 1.53 Å, 1 In at 2.06 Å, 1 Na at 2.45 Å
O ×4; neighbours 1 P at 1.54 Å, 1 In at 2.05 Å, 1 Na at 2.37 Å
O ×4; neighbours 1 S at 1.47 Å, 1 In at 2.20 Å, 1 Na at 2.51 Å
O ×4; neighbours 1 S at 1.46 Å, 1 In at 2.18 Å, 1 Na at 3.02 Å
O ×4; neighbours 1 S at 1.47 Å, 1 In at 2.16 Å, 1 Na at 2.57 Å
O ×4; neighbours 1 S at 1.48 Å, 1 In at 2.21 Å, 1 Na at 2.47 Å
O ×4; neighbours 1 P at 1.53 Å, 1 In at 2.07 Å, 1 Na at 2.37 Å
O ×4; neighbours 1 S at 1.47 Å, 1 In at 2.19 Å, 1 Na at 2.68 Å
O ×4; neighbours 1 P at 1.53 Å, 1 In at 2.08 Å, 1 Na at 2.34 Å
O ×4; neighbours 1 S at 1.48 Å, 1 In at 2.16 Å, 1 Na at 2.56 Å
O ×4; neighbours 1 P at 1.54 Å, 1 In at 2.07 Å, 1 Na at 2.36 Å
O ×4; neighbours 1 S at 1.47 Å, 1 In at 2.17 Å, 1 Na at 2.81 Å
O ×4; neighbours 1 S at 1.47 Å, 1 In at 2.17 Å, 1 Na at 2.52 Å
Volume 242.7 Å³ per formula unit, formation energy -35.79 eV per formula unit

---

### Na2ScInP2SO12
Space group P1 (No. 1), 114 atoms in the conventional cell
Cell: a = 8.830 Å, b = 8.839 Å, c = 22.044 Å, α = 89.96 °, β = 89.96 °, γ = 60.19 °
Na: neighbours 6 to 9 O at 2.31–3.03 Å
Sc: neighbours 6 O at 1.99–2.19 Å
In: neighbours 6 O at 2.03–2.25 Å
P: neighbours 4 O at 1.51–1.55 Å
S: neighbours 4 O at 1.46–1.48 Å
O: neighbours 0 to 1 S at 1.46–1.48 Å, 0 to 1 Sc at 1.99–2.19 Å, 0 to 1 P at 1.51–1.55 Å, 0 to 2 Na at 2.31–3.03 Å, 0 to 1 In at 2.03–2.25 Å
Volume 248.8 Å³ per formula unit, formation energy -48.00 eV per formula unit

---

### Na3Sc2In2P3S3O24
Space group P1 (No. 1), 111 atoms in the conventional cell
Cell: a = 8.763 Å, b = 8.763 Å, c = 22.263 Å, α = 89.71 °, β = 89.98 °, γ = 60.06 °
Na: neighbours 6 to 8 O at 2.33–3.04 Å
Sc: neighbours 6 O at 1.94–2.23 Å
In: neighbours 6 O at 2.02–2.25 Å
P: neighbours 4 O at 1.51–1.54 Å
S: neighbours 4 O at 1.45–1.48 Å
O: neighbours 0 to 1 P at 1.51–1.54 Å, 0 to 1 Sc at 1.94–2.23 Å, 0 to 2 Na at 2.33–3.04 Å, 0 to 1 S at 1.45–1.48 Å, 0 to 1 In at 2.02–2.25 Å
Volume 493.8 Å³ per formula unit, formation energy -89.48 eV per formula unit

---

### NaSc2In2PS5O24
Space group P1 (No. 1), 105 atoms in the conventional cell
Cell: a = 8.548 Å, b = 8.561 Å, c = 22.905 Å, α = 89.51 °, β = 89.83 °, γ = 60.32 °
Na: neighbours 6 to 7 O at 2.35–2.99 Å
Sc: neighbours 6 O at 1.94–2.16 Å
In: neighbours 6 O at 2.01–2.20 Å
P: neighbours 4 O at 1.51–1.54 Å
S: neighbours 4 O at 1.45–1.49 Å
O: neighbours 0 to 1 S at 1.45–1.49 Å, 0 to 1 Sc at 1.94–2.16 Å, 0 to 1 P at 1.51–1.54 Å, 0 to 1 In at 2.01–2.20 Å, 0 to 1 Na at 2.35–2.99 Å
Volume 485.4 Å³ per formula unit, formation energy -75.87 eV per formula unit

---

### NaIn3TaP3S3O24
Space group P1 (No. 1), 105 atoms in the conventional cell
Cell: a = 8.482 Å, b = 8.508 Å, c = 23.032 Å, α = 89.40 °, β = 89.62 °, γ = 60.16 °
Na: neighbours 5 to 8 O at 2.30–3.02 Å
Ta: neighbours 6 O at 1.86–2.09 Å
In: neighbours 6 O at 2.01–2.27 Å
P: neighbours 4 O at 1.49–1.61 Å
S: neighbours 4 O at 1.44–1.52 Å
O: neighbours 0 to 1 S at 1.44–1.52 Å, 0 to 1 In at 2.01–2.27 Å, 0 to 1 P at 1.49–1.61 Å, 0 to 1 Na at 2.30–3.02 Å, 0 to 1 Ta at 1.86–2.09 Å
Volume 480.5 Å³ per formula unit, formation energy -75.40 eV per formula unit

---

### Na3In3TaP5SO24
Space group P1 (No. 1), 111 atoms in the conventional cell
Cell: a = 8.716 Å, b = 8.735 Å, c = 22.324 Å, α = 89.58 °, β = 89.49 °, γ = 60.16 °
Na: neighbours 6 to 8 O at 2.28–3.03 Å
Ta: neighbours 6 O at 1.90–2.09 Å
In: neighbours 6 O at 2.03–2.27 Å
P: neighbours 4 O at 1.49–1.59 Å
S: neighbours 4 O at 1.45–1.50 Å
O: neighbours 0 to 1 P at 1.49–1.59 Å, 0 to 1 In at 2.03–2.27 Å, 0 to 2 Na at 2.28–3.03 Å, 0 to 1 S at 1.45–1.50 Å, 0 to 1 Ta at 1.90–2.09 Å
Volume 491.4 Å³ per formula unit, formation energy -89.21 eV per formula unit

---

### NaIn2Ti2P3S3O24
Space group P1 (No. 1), 105 atoms in the conventional cell
Cell: a = 8.451 Å, b = 8.454 Å, c = 22.454 Å, α = 90.12 °, β = 90.04 °, γ = 119.96 °
Na: neighbours 6 O at 2.31–2.72 Å
Ti: neighbours 6 O at 1.79–2.09 Å
In: neighbours 6 O at 2.04–2.23 Å
P: neighbours 4 O at 1.49–1.58 Å
S: neighbours 4 O at 1.45–1.49 Å
O: neighbours 0 to 1 P at 1.49–1.58 Å, 0 to 1 Ti at 1.79–2.09 Å, 0 to 1 S at 1.45–1.49 Å, 0 to 1 In at 2.04–2.23 Å, 0 to 1 Na at 2.31–2.72 Å
Volume 463.3 Å³ per formula unit, formation energy -79.09 eV per formula unit